Crystal structures (calculated, from a machine-learned potential, ±0.05 eV per atom)

### VTl3
Space group Pm-3m (No. 221), 4 atoms in the conventional cell
Cell: a = 4.497 Å
Tl ×3 at 0.5000 0.0000 0.0000; neighbours 4 V at 3.18 Å, 8 Tl at 3.18 Å
V ×1 at 0.5000 0.5000 0.5000; neighbours 12 Tl at 3.18 Å
Volume 91.0 Å³ per formula unit, formation energy 1.64 eV per formula unit

### Y5Tl3
Space group P6_3/mcm (No. 193), 16 atoms in the conventional cell
Cell: a = 8.927 Å, c = 6.594 Å
Y ×4 at 0.6667 0.3333 0.0000; neighbours 6 Tl at 3.18 Å, 8 Y at 3.30–3.85 Å
Y ×6 at 0.7611 0.7611 0.7500; neighbours 5 Tl at 3.12–3.60 Å, 10 Y at 3.69–3.93 Å
Tl ×6 at 0.4008 0.4008 0.7500; neighbours 9 Y at 3.12–3.60 Å
Volume 227.5 Å³ per formula unit, formation energy −4.32 eV per formula unit